Relaxed crystal structure (calculated, ±1.2 kcal/mol per atom)

C2H7N5S
Space group Pbca (No. 61), 120 atoms in the conventional cell
Cell: a = 6.858 Å, b = 19.370 Å, c = 8.371 Å
H ×8 at 0.0396 0.2808 0.4192; neighbours 1 N at 1.02 Å
H ×8 at 0.1319 0.2256 0.5600; neighbours 1 N at 1.02 Å
H ×8 at 0.9036 0.3243 0.9068; neighbours 1 N at 1.02 Å
H ×8 at 0.7104 0.3974 0.0848; neighbours 1 N at 1.02 Å
H ×8 at 0.9493 0.4090 0.0992; neighbours 1 N at 1.02 Å
H ×8 at 0.7424 0.4940 0.8222; neighbours 1 N at 1.01 Å
H ×8 at 0.7522 0.4805 0.6142; neighbours 1 N at 1.01 Å
C ×8 at 0.8802 0.3560 0.6081; neighbours 1 N at 1.30 Å, 1 C at 1.48 Å, 1 S at 1.73 Å
C ×8 at 0.8340 0.3997 0.7485; neighbours 2 N at 1.31 Å, 1 C at 1.48 Å
S ×8 at 0.8334 0.3850 0.4158; neighbours 1 C at 1.73 Å
N ×8 at 0.9643 0.2984 0.6471; neighbours 1 C at 1.30 Å, 1 N at 1.37 Å
N ×8 at 0.8632 0.3746 0.8923; neighbours 1 H at 1.02 Å, 1 C at 1.31 Å, 1 N at 1.40 Å
N ×8 at 0.0179 0.2556 0.5250; neighbours 2 H at 1.02 Å, 1 N at 1.37 Å
N ×8 at 0.8309 0.4159 0.0272; neighbours 2 H at 1.02 Å, 1 N at 1.40 Å
N ×8 at 0.7693 0.4627 0.7273; neighbours 2 H at 1.01 Å, 1 C at 1.31 Å
Volume 139.0 Å³ per formula unit, formation energy 8 kcal/mol

* * *

Relaxed crystal structure (±5 kJ/mol per atom)

### CrH36C12S6Cl3O6
Space group R-3 (No. 148), 192 atoms in the conventional cell
Cell: a = 10.397 Å, c = 21.346 Å
Cr ×3 at 0.3333 0.6667 0.1667; neighbours 6 O at 1.97 Å
H ×18 at 0.4423 0.0906 0.1568; neighbours 1 C at 1.09 Å
H ×18 at 0.4836 0.1928 0.2281; neighbours 1 C at 1.09 Å
H ×18 at 0.2924 0.0618 0.2091; neighbours 1 C at 1.09 Å
H ×18 at 0.6266 0.9170 0.3545; neighbours 1 C at 1.09 Å
H ×18 at 0.5376 0.8579 0.9851; neighbours 1 C at 1.09 Å
H ×18 at 0.7360 0.9629 0.9952; neighbours 1 C at 1.09 Å
C ×18 at 0.3566 0.9620 0.3192; neighbours 3 H at 1.09 Å, 1 S at 1.77 Å
C ×18 at 0.7546 0.0136 0.1282; neighbours 3 H at 1.09 Å, 1 S at 1.77 Å
S ×18 at 0.4244 0.9474 0.2449; neighbours 1 O at 1.55 Å, 2 C at 1.77 Å
Cl ×6 at 0.3333 0.6667 0.4161
Cl ×3 at 0.0000 0.0000 0.0000
O ×18 at 0.2954 0.8014 0.2184; neighbours 1 S at 1.55 Å, 1 Cr at 1.97 Å
Volume 666.1 Å³ per formula unit, formation energy -2481 kJ/mol